Crystal structures (computed, ±3 kJ/mol per atom)

NaMgTaP2SO12
Space group Cc (No. 9), 72 atoms in the conventional cell
Cell: a = 14.957 Å, b = 8.585 Å, c = 8.868 Å, β = 124.64 °
Na ×4 at 0.7569 0.7266 0.5218
Mg ×4 at 0.8948 0.7407 0.9340
Ta ×4 at 0.6089 0.7506 0.0658
P ×4 at 0.4966 0.9561 0.2396
P ×4 at 0.6424 0.3936 0.2437
S ×4 at 0.8539 0.8961 0.2450
O ×4 at 0.3449 0.3541 0.0814
O ×4 at 0.4290 0.0499 0.0714
O ×4 at 0.5344 0.3445 0.0869
O ×4 at 0.1502 0.1364 0.9284
O ×4 at 0.0668 0.4308 0.9118
O ×4 at 0.9560 0.1666 0.9132
O ×4 at 0.7371 0.6779 0.7557
O ×4 at 0.9322 0.6568 0.7682
O ×4 at 0.8442 0.9396 0.7601
O ×4 at 0.7662 0.8148 0.2503
O ×4 at 0.5856 0.8641 0.2339
O ×4 at 0.6498 0.5767 0.2388
Volume 234.2 Å³ per formula unit, formation energy -4387 kJ/mol

Na3Mg4Ta2P3S6O36
Space group P3c1 (No. 158), 108 atoms in the conventional cell
Cell: a = 8.579 Å, c = 21.900 Å
Na ×2 at 0.6667 0.3333 0.4935
Na ×2 at 0.3333 0.6667 0.8290
Na ×2 at 0.0000 0.0000 0.1624
Mg ×2 at 0.6667 0.3333 0.3540
Mg ×2 at 0.6667 0.3333 0.6444
Mg ×2 at 0.3333 0.6667 0.6878
Mg ×2 at 0.0000 0.0000 0.0203
Ta ×2 at 0.3333 0.6667 0.9772
Ta ×2 at 0.0000 0.0000 0.3160
P ×6 at 0.2964 0.0069 0.9205
S ×6 at 0.9586 0.3315 0.2489
S ×6 at 0.6262 0.6645 0.5856
O ×6 at 0.8663 0.3360 0.3032
O ×6 at 0.4515 0.3121 0.6929
O ×6 at 0.5284 0.6622 0.6395
O ×6 at 0.1390 0.6535 0.0299
O ×6 at 0.2105 0.0322 0.9750
O ×6 at 0.8028 0.9795 0.3614
O ×6 at 0.6639 0.1488 0.4096
O ×6 at 0.6475 0.5070 0.5817
O ×6 at 0.3453 0.4863 0.7478
O ×6 at 0.2908 0.8204 0.9236
O ×6 at 0.0347 0.8315 0.0827
O ×6 at 0.9791 0.1651 0.2527
Volume 698.0 Å³ per formula unit, formation energy -12208 kJ/mol

Na6Mg4Ta2P6S3O36
Space group Cc (No. 9), 228 atoms in the conventional cell
Cell: a = 15.051 Å, b = 8.694 Å, c = 21.808 Å, β = 91.01 °
Na ×4 at 0.8246 0.8311 0.2436
Na ×4 at 0.1717 0.8758 0.5899
Na ×4 at 0.4829 0.8152 0.5902
Na ×4 at 0.4922 0.5097 0.4906
Na ×4 at 0.5845 0.1014 0.8160
Na ×4 at 0.3447 0.9475 0.1694
Mg ×4 at 0.5050 0.4940 0.3506
Mg ×4 at 0.9941 0.9984 0.6480
Mg ×4 at 0.6677 0.0035 0.6881
Mg ×4 at 0.3365 0.9994 0.0221
Ta ×4 at 0.6742 0.9899 0.9728
Ta ×4 at 0.3317 0.0075 0.3194
P ×4 at 0.5013 0.2015 0.2480
P ×4 at 0.1452 0.1368 0.2452
P ×4 at 0.8177 0.1470 0.5889
P ×4 at 0.3400 0.7067 0.9189
P ×4 at 0.1857 0.1284 0.9266
P ×4 at 0.4773 0.1478 0.9247
S ×4 at 0.3556 0.6507 0.2488
S ×4 at 0.6679 0.7161 0.5811
S ×4 at 0.5252 0.1564 0.5796
O ×4 at 0.5187 0.2985 0.3032
O ×4 at 0.8927 0.0469 0.2945
O ×4 at 0.5822 0.6238 0.2976
O ×4 at 0.4781 0.7050 0.6902
O ×4 at 0.1104 0.9284 0.6849
O ×4 at 0.4056 0.3527 0.6917
O ×4 at 0.6545 0.8163 0.6329
O ×4 at 0.5820 0.1201 0.6316
O ×4 at 0.7734 0.0921 0.6458
O ×4 at 0.6703 0.1885 0.0244
O ×4 at 0.7552 0.9043 0.0324
O ×4 at 0.5689 0.9005 0.0229
O ×4 at 0.3416 0.8151 0.9714
O ×4 at 0.2257 0.0880 0.9878
O ×4 at 0.4346 0.1216 0.9853
O ×4 at 0.3151 0.2049 0.3577
O ×4 at 0.4331 0.9538 0.3727
O ×4 at 0.2537 0.9026 0.3747
O ×4 at 0.4203 0.3888 0.4107
O ×4 at 0.4801 0.6888 0.4049
O ×4 at 0.0990 0.9463 0.4142
O ×4 at 0.5908 0.6129 0.5740
O ×4 at 0.5147 0.3227 0.5739
O ×4 at 0.9088 0.0772 0.5796
O ×4 at 0.5685 0.9245 0.7383
O ×4 at 0.6758 0.1962 0.7410
O ×4 at 0.7620 0.8828 0.7393
O ×4 at 0.7575 0.0941 0.9247
O ×4 at 0.6747 0.8095 0.9244
O ×4 at 0.5749 0.0808 0.9256
O ×4 at 0.2498 0.8737 0.0874
O ×4 at 0.3232 0.1765 0.0890
O ×4 at 0.4395 0.9225 0.0853
O ×4 at 0.4092 0.1083 0.2596
O ×4 at 0.3625 0.8148 0.2704
O ×4 at 0.2352 0.0438 0.2606
Volume 713.3 Å³ per formula unit, formation energy -14026 kJ/mol

Na3Mg2Ta2P5SO24
Space group P1 (No. 1), 111 atoms in the conventional cell
Cell: a = 8.650 Å, b = 8.655 Å, c = 21.834 Å, α = 89.61 °, β = 89.91 °, γ = 60.03 °
Na: neighbours 6 to 8 O at 2.28–2.95 Å
Mg: neighbours 6 O at 1.92–2.18 Å
Ta: neighbours 6 O at 1.89–2.11 Å
P: neighbours 4 O at 1.47–1.61 Å
S: neighbours 4 O at 1.43–1.51 Å
O: neighbours 0 to 1 P at 1.47–1.61 Å, 0 to 1 Ta at 1.89–2.11 Å, 0 to 1 S at 1.43–1.51 Å, 0 to 2 Na at 2.28–2.95 Å, 0 to 1 Mg at 1.92–2.18 Å
Volume 472.0 Å³ per formula unit, formation energy -9430 kJ/mol

Na9Mg5TaP6S3O36
Space group Cc (No. 9), 240 atoms in the conventional cell
Cell: a = 15.300 Å, b = 8.807 Å, c = 21.443 Å, β = 90.70 °
Na ×4 at 0.4949 0.1499 0.2480
Na ×4 at 0.3342 0.6411 0.5877
Na ×4 at 0.1523 0.1889 0.5942
Na ×4 at 0.3547 0.6863 0.9066
Na ×4 at 0.1662 0.1310 0.9111
Na ×4 at 0.4808 0.1864 0.9120
Na ×4 at 0.0009 0.9877 0.4984
Na ×4 at 0.3252 0.0096 0.8261
Na ×4 at 0.1572 0.4567 0.1666
Mg ×4 at 0.0026 0.0015 0.3498
Mg ×4 at 0.4968 0.4929 0.6546
Mg ×4 at 0.3339 0.0075 0.6880
Mg ×4 at 0.3341 0.9914 0.9767
Mg ×4 at 0.1672 0.5006 0.0188
Ta ×4 at 0.1668 0.4988 0.3136
P ×4 at 0.3517 0.3488 0.2490
P ×4 at 0.4974 0.7943 0.2533
P ×4 at 0.1487 0.8519 0.2497
P ×4 at 0.0194 0.3543 0.9157
P ×4 at 0.1648 0.7959 0.9243
P ×4 at 0.3152 0.3535 0.9236
S ×4 at 0.1847 0.8611 0.5782
S ×4 at 0.3385 0.3007 0.5800
S ×4 at 0.4830 0.8579 0.5838
O ×4 at 0.4102 0.3817 0.3050
O ×4 at 0.4910 0.7079 0.3138
O ×4 at 0.1091 0.9089 0.3096
O ×4 at 0.0872 0.1309 0.6934
O ×4 at 0.0100 0.8017 0.6965
O ×4 at 0.3854 0.5844 0.6887
O ×4 at 0.2434 0.9091 0.6284
O ×4 at 0.3402 0.1912 0.6302
O ×4 at 0.4384 0.8988 0.6410
O ×4 at 0.4328 0.0925 0.0288
O ×4 at 0.3393 0.7772 0.0193
O ×4 at 0.2215 0.0906 0.0180
O ×4 at 0.0772 0.4078 0.9681
O ×4 at 0.1616 0.7119 0.9856
O ×4 at 0.2753 0.4082 0.9837
O ×4 at 0.2499 0.6015 0.3690
O ×4 at 0.1646 0.3278 0.3710
O ×4 at 0.0632 0.5927 0.3533
O ×4 at 0.4028 0.5693 0.4148
O ×4 at 0.0845 0.1040 0.4177
O ×4 at 0.0120 0.8178 0.4154
O ×4 at 0.0985 0.9330 0.5838
O ×4 at 0.4134 0.4060 0.5822
O ×4 at 0.4909 0.6900 0.5798
O ×4 at 0.2394 0.0890 0.7406
O ×4 at 0.4249 0.0883 0.7482
O ×4 at 0.3388 0.8213 0.7448
O ×4 at 0.4287 0.9275 0.9145
O ×4 at 0.2486 0.8872 0.9149
O ×4 at 0.3232 0.1811 0.9192
O ×4 at 0.0720 0.5766 0.0857
O ×4 at 0.2572 0.6064 0.0864
O ×4 at 0.1776 0.3060 0.0812
O ×4 at 0.2590 0.4214 0.2610
O ×4 at 0.0844 0.3967 0.2576
O ×4 at 0.1570 0.6711 0.2558
Volume 722.3 Å³ per formula unit, formation energy -14884 kJ/mol

Na3Mg3TiPS5O24
Space group P1 (No. 1), 111 atoms in the conventional cell
Cell: a = 8.561 Å, b = 8.590 Å, c = 21.690 Å, α = 90.25 °, β = 90.07 °, γ = 119.80 °
Na: neighbours 6 to 8 O at 2.26–2.93 Å
Mg: neighbours 6 O at 1.91–2.18 Å
Ti: neighbours 6 O at 1.76–2.06 Å
P: neighbours 4 O at 1.48–1.64 Å
S: neighbours 4 O at 1.44–1.51 Å
O: neighbours 0 to 1 S at 1.44–1.51 Å, 0 to 1 Mg at 1.91–2.18 Å, 0 to 2 Na at 2.26–2.93 Å, 0 to 1 P at 1.48–1.64 Å, 0 to 1 Ti at 1.76–2.06 Å
Volume 461.3 Å³ per formula unit, formation energy -8099 kJ/mol

Na4Mg3TiP2S4O24
Space group P1 (No. 1), 114 atoms in the conventional cell
Cell: a = 8.646 Å, b = 8.650 Å, c = 21.603 Å, α = 89.78 °, β = 89.91 °, γ = 60.04 °
Na: neighbours 6 to 9 O at 2.26–3.03 Å
Mg: neighbours 6 O at 1.94–2.27 Å
Ti: neighbours 6 O at 1.83–2.07 Å
P: neighbours 4 O at 1.48–1.60 Å
S: neighbours 4 O at 1.44–1.50 Å
O: neighbours 0 to 1 S at 1.44–1.50 Å, 0 to 1 Mg at 1.94–2.27 Å, 0 to 3 Na at 2.26–3.03 Å, 0 to 1 P at 1.48–1.60 Å, 0 to 1 Ti at 1.83–2.07 Å
Volume 466.6 Å³ per formula unit, formation energy -8684 kJ/mol

Na5Mg3TiP3S3O24
Space group P1 (No. 1), 117 atoms in the conventional cell
Cell: a = 8.710 Å, b = 8.710 Å, c = 21.531 Å, α = 89.88 °, β = 89.82 °, γ = 60.11 °
Na: neighbours 6 to 9 O at 2.24–3.04 Å
Mg: neighbours 6 O at 1.90–2.31 Å
Ti: neighbours 6 O at 1.81–2.14 Å
P: neighbours 4 O at 1.49–1.62 Å
S: neighbours 4 O at 1.44–1.50 Å
O: neighbours 0 to 1 S at 1.44–1.50 Å, 0 to 1 Mg at 1.90–2.31 Å, 0 to 3 Na at 2.24–3.04 Å, 0 to 1 P at 1.49–1.62 Å, 0 to 1 Ti at 1.81–2.14 Å
Volume 472.1 Å³ per formula unit, formation energy -9305 kJ/mol